## EuE2Ge2 (I4/mmm), E = Co, Rh and Ir (computed, machine-learned potential, ±0.05 eV/atom)

| compound | a (Å) | c (Å) | volume per formula unit (Å³) | E–Ge distance (Å) | formation energy (eV/atom) |
| --- | --- | --- | --- | --- | --- |
| EuCo2Ge2 | 4.000 | 10.430 | 83.5 | 2.35 | -0.533 |
| EuRh2Ge2 | 4.151 | 10.504 | 90.5 | 2.44 | -0.857 |
| EuIr2Ge2 | 4.159 | 10.485 | 90.7 | 2.45 | -0.708 |

## EuT2Si2 (I4/mmm), T = Fe, Co, Ni and Cu (±1.2 kcal/mol per atom)

| compound | a (Å) | c (Å) | volume per formula unit (Å³) | T–Si distance (Å) | formation energy from the elements (kcal/mol) |
| --- | --- | --- | --- | --- | --- |
| EuFe2Si2 | 3.977 | 9.781 | 77.3 | 2.30 | -49 |
| EuCo2Si2 | 3.911 | 9.892 | 75.7 | 2.29 | -69 |
| EuNi2Si2 | 3.992 | 9.616 | 76.6 | 2.31 | -74 |
| EuCu2Si2 | 4.062 | 9.886 | 81.6 | 2.40 | -50 |

## EuXAs (P6_3/mmc), X = Cu, Ag and Au (±0.05 eV/atom)

| compound | a (Å) | c (Å) | volume per formula unit (Å³) | X–As distance (Å) | formation energy from the elements (eV/atom) |
| --- | --- | --- | --- | --- | --- |
| EuCuAs | 4.229 | 8.247 | 63.9 | 2.44 | -0.986 |
| EuAgAs | 4.494 | 8.086 | 70.7 | 2.59 | -0.900 |
| EuAuAs | 4.423 | 8.272 | 70.1 | 2.55 | -0.992 |

## EuAgQ (P6_3/mmc), Q = P, As, Sb and Bi (±0.05 eV per atom)

| compound | a (Å) | c (Å) | volume per formula unit (Å³) | Q–Ag distance (Å) | formation energy from the elements (eV per formula unit) |
| --- | --- | --- | --- | --- | --- |
| EuAgP | 4.373 | 8.042 | 66.6 | 2.52 | -2.56 |
| EuAgAs | 4.494 | 8.086 | 70.7 | 2.59 | -2.70 |
| EuAgSb | 4.727 | 8.296 | 80.3 | 2.73 | -2.63 |
| EuAgBi | 4.836 | 8.310 | 84.2 | 2.79 | -2.20 |

## EAgAu2 (Fm-3m), E = La, Nd, Sm and Eu (±0.05 eV/atom)

LaAgAu2: a 7.043 Å; volume per formula unit 87.3 Å³; formation energy from the elements -0.490 eV/atom. NdAgAu2: a 6.925 Å; volume per formula unit 83.0 Å³; formation energy from the elements -0.521 eV/atom. SmAgAu2: a 6.877 Å; volume per formula unit 81.3 Å³; formation energy from the elements -0.532 eV/atom. EuAgAu2: a 6.989 Å; volume per formula unit 85.4 Å³; formation energy from the elements -0.352 eV/atom.

## EuLSb (P6_3/mmc), L = Cu, Ag and Au

compound,a (Å),c (Å),L–Sb distance (Å),formation energy (eV/atom)
EuCuSb,4.481,8.522,2.59,-0.891
EuAgSb,4.727,8.296,2.73,-0.877
EuAuSb,4.646,8.492,2.68,-0.970